Crystal structures (calculated, ±1.2 kcal/mol per atom)

### Cd3Cr2N4
Space group C2/c (No. 15), 36 atoms in the conventional cell
Cell: a = 11.557 Å, b = 8.101 Å, c = 5.784 Å, β = 105.98 °
Cr ×8 at 0.7586 0.6073 0.9376
Cd ×8 at 0.9372 0.1744 0.0064
Cd ×4 at 0.0000 0.5029 0.2500
N ×8 at 0.1271 0.2382 0.9203
N ×8 at 0.7599 0.5605 0.6323
Volume 130.1 Å³ per formula unit, formation energy 42 kcal/mol

---

### CdCr2Se3S
Space group Imm2 (No. 44), 28 atoms in the conventional cell
Cell: a = 7.477 Å, b = 7.498 Å, c = 10.593 Å
Cr ×4 at 0.5000 0.2516 0.1297
Cr ×4 at 0.7573 0.0000 0.8753
Cd ×2 at 0.0000 0.0000 0.2558
Cd ×2 at 0.5000 0.0000 0.4828
Se ×4 at 0.2269 0.0000 0.6368
Se ×4 at 0.5000 0.7814 0.8926
Se ×4 at 0.2764 0.0000 0.1136
S ×4 at 0.0000 0.2157 0.8579
Volume 148.5 Å³ per formula unit, formation energy -127 kcal/mol

---

### CdCr2SeS3
Space group Imm2 (No. 44), 28 atoms in the conventional cell
Cell: a = 7.294 Å, b = 7.327 Å, c = 10.342 Å
Cr ×4 at 0.2515 0.0000 0.1203
Cr ×4 at 0.5000 0.2433 0.8744
Cd ×2 at 0.0000 0.0000 0.7444
Cd ×2 at 0.5000 0.0000 0.5186
Se ×4 at 0.7730 0.0000 0.3629
S ×4 at 0.0000 0.2146 0.1424
S ×4 at 0.7228 0.0000 0.8866
S ×4 at 0.5000 0.7820 0.1069
Volume 138.2 Å³ per formula unit, formation energy -140 kcal/mol